## Relaxed crystal structures (computed, ±0.05 eV/atom)

### CrCl3
Space group C2/m (No. 12), 16 atoms in the conventional cell
Cell: a = 5.942 Å, b = 10.286 Å, c = 6.056 Å, β = 108.29 °
Cr ×4 at 0.5000 0.3335 0.5000; neighbours 6 Cl at 2.34 Å
Cl ×8 at 0.2498 0.1766 0.2694; neighbours 2 Cr at 2.34 Å
Cl ×4 at 0.7802 0.0000 0.2671; neighbours 2 Cr at 2.34 Å
Volume 87.9 Å³ per formula unit, formation energy -1.433 eV/atom

### Cd4MnO5
Space group R-3m (No. 166), 30 atoms in the conventional cell
Cell: a = 3.267 Å, c = 40.122 Å
Mn ×3 at 0.0000 0.0000 0.0000; neighbours 6 O at 2.24 Å
Cd ×6 at 0.3333 0.6667 0.2686; neighbours 6 O at 2.32–2.35 Å
Cd ×6 at 0.0000 0.0000 0.2006; neighbours 6 O at 2.33 Å
O ×3 at 0.3333 0.6667 0.1667; neighbours 6 Cd at 2.33 Å
O ×6 at 0.6667 0.3333 0.0299; neighbours 3 Mn at 2.24 Å, 3 Cd at 2.35 Å
O ×6 at 0.0000 0.0000 0.0985; neighbours 6 Cd at 2.32 Å
Volume 123.6 Å³ per formula unit, formation energy -1.469 eV/atom

### CaLaAl3O7
Space group Cmm2 (No. 35), 48 atoms in the conventional cell
Cell: a = 10.857 Å, b = 11.133 Å, c = 5.136 Å
Ca ×4 at 0.6589 0.0000 0.4832; neighbours 8 O at 2.41–2.95 Å
La ×4 at 0.5000 0.6646 0.5052; neighbours 8 O at 2.42–2.82 Å
Al ×4 at 0.8527 0.0000 0.0384; neighbours 4 O at 1.73–1.76 Å
Al ×4 at 0.5000 0.8606 0.9587; neighbours 4 O at 1.73–1.76 Å
Al ×4 at 0.7500 0.2500 0.0074; neighbours 4 O at 1.75 Å
O ×4 at 0.8592 0.0000 0.7017; neighbours 1 Al at 1.73 Å, 1 Ca at 2.45 Å, 2 La at 2.59 Å
O ×4 at 0.5000 0.8595 0.2948; neighbours 1 Al at 1.73 Å, 1 La at 2.42 Å, 2 Ca at 2.52 Å
O ×8 at 0.7885 0.1249 0.1988; neighbours 2 Al at 1.75 Å, 1 Ca at 2.46 Å, 1 La at 2.82 Å
O ×8 at 0.6240 0.7852 0.8100; neighbours 2 Al at 1.75 Å, 1 La at 2.46 Å, 1 Ca at 2.95 Å
O ×2 at 0.5000 0.0000 0.8102; neighbours 2 Al at 1.73 Å, 2 Ca at 2.41 Å
O ×2 at 0.0000 0.0000 0.1761; neighbours 2 Al at 1.75 Å, 2 La at 2.49 Å
Volume 155.2 Å³ per formula unit, formation energy -3.567 eV/atom

### SmDyZn2
Space group Fm-3m (No. 225), 16 atoms in the conventional cell
Cell: a = 7.143 Å
Sm ×4 at 0.0000 0.0000 0.0000; neighbours 8 Zn at 3.09 Å, 6 Dy at 3.57 Å
Dy ×4 at 0.5000 0.5000 0.5000; neighbours 8 Zn at 3.09 Å, 6 Sm at 3.57 Å
Zn ×8 at 0.7500 0.7500 0.2500; neighbours 4 Sm at 3.09 Å, 4 Dy at 3.09 Å
Volume 91.1 Å³ per formula unit, formation energy -0.361 eV/atom